## Crystal structures (calculated, machine-learned potential, ±1.2 kcal/mol per atom)

LaAsO4
Space group P2_1/c (No. 14), 24 atoms in the conventional cell
Cell: a = 6.735 Å, b = 7.198 Å, c = 8.392 Å, β = 126.31 °
La ×4 at 0.6812 0.6545 0.2813; neighbours 10 O at 2.48–3.33 Å
As ×4 at 0.1902 0.6634 0.3038; neighbours 4 O at 1.67–1.69 Å
O ×4 at 0.1592 0.6093 0.4833; neighbours 1 As at 1.68 Å, 3 La at 2.48–3.33 Å
O ×4 at 0.3944 0.8399 0.3897; neighbours 1 As at 1.69 Å, 3 La at 2.57–2.90 Å
O ×4 at 0.8979 0.7852 0.6194; neighbours 1 As at 1.67 Å, 2 La at 2.48–2.55 Å
O ×4 at 0.3198 0.0019 0.7517; neighbours 1 As at 1.68 Å, 2 La at 2.49–2.56 Å
Volume 82.0 Å³ per formula unit, formation energy -378 kcal/mol

Cs3Na26In48
Space group Pm-3n (No. 223), 154 atoms in the conventional cell
Cell: a = 15.976 Å
Cs ×6 at 0.0000 0.5000 0.5000; neighbours 8 Na at 3.90–3.99 Å, 12 In at 3.90–4.09 Å
Na ×24 at 0.0000 0.1348 0.2964; neighbours 10 In at 3.22–3.62 Å, 3 Na at 3.59–3.74 Å, 1 Cs at 3.90 Å
Na ×6 at 0.2500 0.5000 0.0000; neighbours 8 In at 3.31 Å, 4 Na at 3.74 Å, 2 Cs at 3.99 Å
Na ×6 at 0.2500 0.0000 0.5000; neighbours 12 In at 3.20–3.39 Å, 2 Cs at 3.99 Å
Na ×16 at 0.1904 0.1904 0.1904; neighbours 4 Na at 3.30–3.59 Å, 12 In at 3.47–3.70 Å
In ×24 at 0.0000 0.1540 0.0931; neighbours 6 In at 2.87–3.04 Å, 5 Na at 3.26–3.47 Å
In ×48 at 0.1660 0.1701 0.4050; neighbours 5 In at 3.02–3.17 Å, 6 Na at 3.22–3.54 Å, 1 Cs at 4.09 Å
In ×24 at 0.0000 0.3192 0.1643; neighbours 5 In at 2.87–3.11 Å, 6 Na at 3.20–3.70 Å, 1 Cs at 3.90 Å
Volume 2039.0 Å³ per formula unit, formation energy -349 kcal/mol

CaF2
Space group Pmc2_1 (No. 26), 6 atoms in the conventional cell
Cell: a = 3.468 Å, b = 4.111 Å, c = 5.894 Å
Ca ×2 at 0.5000 0.6434 0.7021; neighbours 7 F at 2.20–2.39 Å
F ×2 at 0.0000 0.5892 0.9795; neighbours 4 Ca at 2.38–2.39 Å
F ×2 at 0.5000 0.1327 0.8513; neighbours 3 Ca at 2.20–2.28 Å
Volume 42.0 Å³ per formula unit, formation energy -280 kcal/mol

## Crystal structures (±5 kJ/mol per atom)

Mg6LaB
Space group Pm (No. 6), 8 atoms in the conventional cell
Cell: a = 6.639 Å, b = 3.429 Å, c = 8.040 Å, β = 102.87 °
La ×1 at 0.7479 0.5000 0.5396
Mg ×1 at 0.9018 0.5000 0.1815
Mg ×1 at 0.4264 0.5000 0.1287
Mg ×1 at 0.2858 0.5000 0.6906
Mg ×1 at 0.6225 0.0000 0.9040
Mg ×1 at 0.0728 0.0000 0.9117
Mg ×1 at 0.2779 0.0000 0.3827
B ×1 at 0.6648 0.0000 0.2612
Volume 178.4 Å³ per formula unit, formation energy 78 kJ/mol

NaPm3
Space group Pm-3m (No. 221), 4 atoms in the conventional cell
Cell: a = 5.076 Å
Na ×1 at 0.0000 0.0000 0.0000
Pm ×3 at 0.0000 0.5000 0.5000
Volume 130.8 Å³ per formula unit, formation energy 116 kJ/mol
Same arrangement of atoms: Ho3Pu, Pu3In, Pr3Er, MgAu3

LiMg6SiO8
Space group Amm2 (No. 38), 32 atoms in the conventional cell
Cell: a = 8.239 Å, b = 6.057 Å, c = 5.963 Å
Li ×2 at 0.0000 0.0000 0.0037
Mg ×2 at 0.0000 0.0000 0.5026
Mg ×2 at 0.5000 0.0000 0.5137
Mg ×8 at 0.2403 0.2511 0.2531
Si ×2 at 0.5000 0.0000 0.0305
O ×4 at 0.2755 0.0000 0.0022
O ×4 at 0.2551 0.0000 0.5030
O ×4 at 0.0000 0.2504 0.2535
O ×4 at 0.5000 0.7137 0.7098
Volume 148.8 Å³ per formula unit, formation energy -4358 kJ/mol

C9F5
Space group P2_1 (No. 4), 336 atoms in the conventional cell
Cell: a = 13.260 Å, b = 23.103 Å, c = 13.473 Å, β = 109.88 °
C: neighbours 1 to 4 C at 1.35–1.57 Å, 0 to 3 F at 1.32–1.35 Å
F: neighbours 1 C at 1.32–1.35 Å
Volume 161.7 Å³ per formula unit, formation energy -893 kJ/mol

Na3Zn2Ta2P5SO24
Space group P1 (No. 1), 111 atoms in the conventional cell
Cell: a = 8.660 Å, b = 8.671 Å, c = 21.814 Å, α = 89.90 °, β = 89.62 °, γ = 60.07 °
Na: neighbours 6 to 8 O at 2.25–2.88 Å
Ta: neighbours 6 O at 1.89–2.11 Å
Zn: neighbours 5 to 6 O at 1.93–2.30 Å
P: neighbours 4 O at 1.47–1.61 Å
S: neighbours 4 O at 1.43–1.52 Å
O: neighbours 0 to 1 P at 1.47–1.61 Å, 0 to 1 Ta at 1.89–2.11 Å, 0 to 1 S at 1.43–1.52 Å, 0 to 2 Na at 2.25–2.88 Å, 0 to 1 Zn at 1.93–2.30 Å
Volume 473.2 Å³ per formula unit, formation energy -8781 kJ/mol

K3LuF6
Space group Fm-3m (No. 225), 40 atoms in the conventional cell
Cell: a = 9.144 Å
K ×8 at 0.2500 0.2500 0.7500
K ×4 at 0.0000 0.5000 0.5000
Lu ×4 at 0.0000 0.0000 0.5000
F ×24 at 0.7303 0.0000 0.0000
Volume 191.1 Å³ per formula unit, formation energy -3373 kJ/mol
Same arrangement of atoms: Na3RhF6, Rb3PrCl6, Cs3InF6, K3CeBr6

Rb2NaSmF6
Space group Fm-3m (No. 225), 40 atoms in the conventional cell
Cell: a = 8.900 Å
Rb ×8 at 0.2500 0.7500 0.2500
Na ×4 at 0.0000 0.0000 0.0000
Sm ×4 at 0.5000 0.0000 0.0000
F ×24 at 0.7486 0.5000 0.5000
Volume 176.2 Å³ per formula unit, formation energy -3390 kJ/mol
Same arrangement of atoms: K2LiYF6, K2NaAsCl6, Sr2ScBiO6, TbEu2NbO6

LiAgF2
Space group R-3m (No. 166), 12 atoms in the conventional cell
Cell: a = 2.968 Å, c = 18.543 Å
Li ×3 at 0.6667 0.3333 0.8333
Ag ×3 at 0.3333 0.6667 0.6667
F ×6 at 0.0000 0.0000 0.8903
Volume 47.2 Å³ per formula unit, formation energy -799 kJ/mol
Same arrangement of atoms: CoAuO2, PdCrO2